RbMg14Mo polymorphs (computed, ±10 kJ/mol)

A) Amm2, 378.4 Å³ per formula unit, relative energy 50.5 kJ/mol; a = 10.420 Å, b = 6.501 Å, c = 11.172 Å
   Rb: 14 Mg at 3.14–4.26 Å, 2 Mo at 3.29 Å
   Mg: 8 to 12 Mg at 3.01–3.49 Å, 0 to 2 Mo at 2.91–3.57 Å, 0 to 2 Rb at 3.14–4.26 Å
   Mo: 10 Mg at 2.91–3.57 Å, 2 Rb at 3.29 Å

B) P-6m2, 377.7 Å³ per formula unit, relative energy 0.0 kJ/mol; a = 6.465 Å, c = 10.437 Å
   Rb: 18 Mg at 3.23–4.48 Å
   Mg: 10 to 12 Mg at 3.00–3.45 Å, 0 to 3 Rb at 3.23–4.48 Å, 0 to 2 Mo at 2.95–3.23 Å
   Mo: 12 Mg at 2.95–3.23 Å